Crystal structures (calculated, from a machine-learned potential, ±0.7 kcal/mol per atom)

### CeVO4
Space group P2_1/c (No. 14), 24 atoms in the conventional cell
Cell: a = 6.159 Å, b = 8.523 Å, c = 6.456 Å, β = 113.19 °
Ce ×4 at 0.4383 0.1564 0.7852; neighbours 7 O at 2.17–2.35 Å
V ×4 at 0.0855 0.8532 0.7315; neighbours 5 O at 1.67–2.04 Å
O ×4 at 0.9322 0.5482 0.7790; neighbours 1 V at 1.67 Å, 1 Ce at 2.34 Å
O ×4 at 0.5593 0.1155 0.1609; neighbours 1 V at 2.04 Å, 3 Ce at 2.27–2.34 Å
O ×4 at 0.8438 0.2085 0.9670; neighbours 2 V at 1.89–1.95 Å, 1 Ce at 2.35 Å
O ×4 at 0.7371 0.6684 0.0904; neighbours 1 V at 1.98 Å, 2 Ce at 2.17–2.23 Å
Volume 77.9 Å³ per formula unit, formation energy -412 kcal/mol

### CuW2O7
Space group P-1 (No. 2), 60 atoms in the conventional cell
Cell: a = 7.579 Å, b = 10.563 Å, c = 10.834 Å, α = 90.96 °, β = 91.23 °, γ = 91.49 °
Cu ×2 at 0.9822 0.4142 0.1828; neighbours 5 O at 1.93–2.35 Å
Cu ×2 at 0.4667 0.2522 0.5136; neighbours 5 O at 1.92–2.35 Å
Cu ×2 at 0.9952 0.0881 0.8060; neighbours 5 O at 1.92–2.21 Å
W ×2 at 0.3041 0.3308 0.8419; neighbours 5 O at 1.74–2.05 Å
W ×2 at 0.7115 0.3470 0.8226; neighbours 5 O at 1.74–2.07 Å
W ×2 at 0.3056 0.8602 0.8234; neighbours 5 O at 1.74–2.03 Å
W ×2 at 0.7040 0.8098 0.8489; neighbours 5 O at 1.74–2.03 Å
W ×2 at 0.2002 0.9590 0.5111; neighbours 5 O at 1.74–2.18 Å
W ×2 at 0.7942 0.4777 0.5099; neighbours 5 O at 1.75–2.19 Å
O ×2 at 0.8414 0.9440 0.8422; neighbours 1 W at 1.74 Å, 1 Cu at 1.94 Å
O ×2 at 0.8314 0.2666 0.1351; neighbours 1 W at 1.74 Å, 1 Cu at 1.96 Å
O ×2 at 0.7565 0.7371 0.0040; neighbours 2 W at 1.89 Å
O ×2 at 0.9774 0.0399 0.6063; neighbours 2 W at 1.83–2.18 Å, 1 Cu at 2.21 Å
O ×2 at 0.4623 0.6334 0.0634; neighbours 2 W at 1.84–2.05 Å
O ×2 at 0.8157 0.6857 0.7748; neighbours 1 W at 1.77 Å, 1 Cu at 1.93 Å
O ×2 at 0.2076 0.8703 0.6572; neighbours 2 W at 1.85–1.94 Å
O ×2 at 0.0367 0.5503 0.6034; neighbours 2 W at 1.82–2.19 Å, 1 Cu at 2.35 Å
O ×2 at 0.6897 0.8943 0.4771; neighbours 1 W at 1.74 Å, 1 Cu at 1.93 Å
O ×2 at 0.4862 0.8601 0.9413; neighbours 2 W at 1.85–2.03 Å
O ×2 at 0.7250 0.6342 0.5020; neighbours 1 W at 1.75 Å, 1 Cu at 1.92 Å
O ×2 at 0.3457 0.8571 0.4362; neighbours 1 W at 1.76 Å, 1 Cu at 1.93 Å
O ×2 at 0.7931 0.9969 0.1336; neighbours 1 W at 1.76 Å, 1 Cu at 1.96 Å
O ×2 at 0.1416 0.2323 0.7670; neighbours 1 W at 1.77 Å, 1 Cu at 1.92 Å
O ×2 at 0.2194 0.5995 0.3373; neighbours 2 W at 1.86–1.91 Å
O ×2 at 0.2238 0.4837 0.8319; neighbours 1 W at 1.74 Å, 1 Cu at 1.93 Å
O ×2 at 0.4747 0.1747 0.2738; neighbours 2 W at 1.89–2.03 Å
O ×2 at 0.1300 0.5453 0.1104; neighbours 1 W at 1.77 Å, 1 Cu at 1.94 Å
O ×2 at 0.6186 0.3843 0.4453; neighbours 1 W at 1.76 Å, 1 Cu at 1.95 Å
O ×2 at 0.5220 0.6837 0.2772; neighbours 2 W at 1.87–2.07 Å, 1 Cu at 2.35 Å
O ×2 at 0.2060 0.8045 0.1606; neighbours 1 W at 1.74 Å, 1 Cu at 1.96 Å
Volume 144.5 Å³ per formula unit, formation energy -423 kcal/mol

### BaO
Space group P6_3/mmc (No. 194), 32 atoms in the conventional cell
Cell: a = 3.841 Å, c = 51.760 Å
Ba ×2 at 0.3333 0.6667 0.2500; neighbours 6 O at 2.76 Å
Ba ×4 at 0.6667 0.3333 0.5626; neighbours 6 O at 2.75 Å
Ba ×4 at 0.0000 0.0000 0.6252; neighbours 6 O at 2.73 Å
Ba ×4 at 0.6667 0.3333 0.1874; neighbours 6 O at 2.74 Å
Ba ×2 at 0.0000 0.0000 0.0000; neighbours 6 O at 2.74 Å
O ×4 at 0.6667 0.3333 0.0310; neighbours 6 Ba at 2.74 Å
O ×4 at 0.6667 0.3333 0.0943; neighbours 6 Ba at 2.73–2.76 Å
O ×4 at 0.3333 0.6667 0.1563; neighbours 6 Ba at 2.74 Å
O ×4 at 0.0000 0.0000 0.7184; neighbours 6 Ba at 2.74–2.76 Å
Volume 41.3 Å³ per formula unit, formation energy -131 kcal/mol